Crystal structures (computed, machine-learned potential, ±3 kJ/mol per atom)

### Ga3Te3Cl
Space group Pnma (No. 62), 28 atoms in the conventional cell
Cell: a = 10.706 Å, b = 4.065 Å, c = 18.565 Å
Ga ×4 at 0.6799 0.2500 0.9920; neighbours 1 Ga at 2.43 Å, 3 Te at 2.63–2.67 Å
Ga ×4 at 0.5615 0.2500 0.1037; neighbours 1 Ga at 2.43 Å, 3 Te at 2.66 Å
Ga ×4 at 0.6441 0.2500 0.6375; neighbours 1 Cl at 2.19 Å, 3 Te at 2.63 Å
Te ×4 at 0.7440 0.2500 0.2012; neighbours 3 Ga at 2.64–2.66 Å
Te ×4 at 0.6584 0.2500 0.4962; neighbours 3 Ga at 2.63–2.67 Å
Te ×4 at 0.5860 0.2500 0.8609; neighbours 3 Ga at 2.63–2.66 Å
Cl ×4 at 0.9471 0.2500 0.8304; neighbours 1 Ga at 2.19 Å
Volume 202.0 Å³ per formula unit, formation energy −431 kJ/mol

---

### TlGaCl4
Space group Pnma (No. 62), 24 atoms in the conventional cell
Cell: a = 10.542 Å, b = 6.967 Å, c = 9.296 Å
Tl ×4 at 0.1917 0.2500 0.7900; neighbours 6 Cl at 3.25–3.29 Å
Ga ×4 at 0.0647 0.2500 0.3120; neighbours 4 Cl at 2.17 Å
Cl ×8 at 0.0679 0.5018 0.1729; neighbours 1 Ga at 2.18 Å, 2 Tl at 3.25 Å
Cl ×4 at 0.1060 0.7500 0.5582; neighbours 1 Ga at 2.17 Å, 1 Tl at 3.28 Å
Cl ×4 at 0.2371 0.2500 0.4401; neighbours 1 Ga at 2.17 Å, 1 Tl at 3.29 Å
Volume 170.7 Å³ per formula unit, formation energy −784 kJ/mol